Relaxed crystal structures (calculated, from a machine-learned potential, ±0.03 eV/atom)

Ce8Fe8As8O7F
Space group I-4m2 (No. 119), 64 atoms in the conventional cell
Cell: a = 7.935 Å, c = 16.864 Å
Ce ×8 at 0.0000 0.2408 0.3271; neighbours 3 O at 2.29–2.34 Å, 1 F at 2.43 Å, 4 As at 3.19–3.27 Å, 4 Fe at 3.49–3.57 Å
Ce ×8 at 0.5000 0.2508 0.3221; neighbours 4 O at 2.33–2.36 Å, 4 As at 3.27 Å, 4 Fe at 3.59 Å
Fe ×4 at 0.5000 0.0000 0.5000; neighbours 4 As at 2.37 Å, 4 Fe at 2.81 Å, 4 Ce at 3.57–3.60 Å
Fe ×2 at 0.0000 0.0000 0.5000; neighbours 4 As at 2.38 Å, 4 Fe at 2.81 Å, 4 Ce at 3.49 Å
Fe ×8 at 0.2506 0.7494 0.5000; neighbours 4 As at 2.38 Å, 4 Fe at 2.80 Å, 4 Ce at 3.53–3.59 Å
Fe ×2 at 0.5000 0.5000 0.5000; neighbours 4 As at 2.39 Å, 4 Fe at 2.80 Å, 4 Ce at 3.59 Å
As ×8 at 0.2505 0.0000 0.4226; neighbours 4 Fe at 2.37 Å, 4 Ce at 3.19–3.28 Å
As ×8 at 0.5000 0.7509 0.5783; neighbours 4 Fe at 2.38 Å, 4 Ce at 3.27 Å
O ×8 at 0.7454 0.7546 0.7500; neighbours 4 Ce at 2.34 Å
O ×4 at 0.0000 0.0000 0.2518; neighbours 4 Ce at 2.29–2.34 Å
O ×2 at 0.5000 0.0000 0.2500; neighbours 4 Ce at 2.33 Å
F ×2 at 0.5000 0.0000 0.7500; neighbours 4 Ce at 2.43 Å
Volume 530.9 Å³ per formula unit, formation energy -1.998 eV/atom

---

CeAsNO4F2
Space group P-1 (No. 2), 18 atoms in the conventional cell
Cell: a = 5.617 Å, b = 6.817 Å, c = 7.804 Å, α = 65.97 °, β = 82.33 °, γ = 86.85 °
Ce ×2 at 0.2556 0.7054 0.4060; neighbours 3 O at 2.16–2.24 Å, 4 F at 2.24–2.33 Å
As ×2 at 0.2357 0.9402 0.7683; neighbours 4 O at 1.65–1.77 Å
N ×2 at 0.0044 0.4041 0.0512; neighbours 1 N at 1.23 Å, 1 O at 1.41 Å
O ×2 at 0.2054 0.6889 0.9644; neighbours 1 N at 1.41 Å, 1 As at 1.77 Å
O ×2 at 0.9985 0.0918 0.7837; neighbours 1 As at 1.66 Å, 1 Ce at 2.20 Å
O ×2 at 0.5102 0.9662 0.2113; neighbours 1 As at 1.65 Å, 1 Ce at 2.24 Å
O ×2 at 0.2459 0.8906 0.5758; neighbours 1 As at 1.66 Å, 1 Ce at 2.16 Å
F ×2 at 0.8935 0.5897 0.5983; neighbours 2 Ce at 2.24–2.33 Å
F ×2 at 0.5906 0.5312 0.3364; neighbours 2 Ce at 2.25–2.29 Å
Volume 135.2 Å³ per formula unit, formation energy -2.093 eV/atom

---

CeAsO4F
Space group Pnma (No. 62), 28 atoms in the conventional cell
Cell: a = 8.643 Å, b = 7.045 Å, c = 6.565 Å
Ce ×4 at 0.5430 0.2500 0.8542; neighbours 6 O at 2.20–2.58 Å, 2 F at 2.23–2.35 Å
As ×4 at 0.8966 0.2500 0.1762; neighbours 4 O at 1.66–1.69 Å
O ×8 at 0.9298 0.0681 0.3387; neighbours 1 As at 1.69 Å, 2 Ce at 2.26–2.58 Å
O ×4 at 0.0204 0.2500 0.9828; neighbours 1 As at 1.66 Å, 1 Ce at 2.22 Å
O ×4 at 0.7134 0.2500 0.1024; neighbours 1 As at 1.66 Å, 1 Ce at 2.20 Å
F ×4 at 0.2890 0.2500 0.7981; neighbours 2 Ce at 2.23–2.35 Å
Volume 99.9 Å³ per formula unit, formation energy -2.677 eV/atom